## Crystal structure (calculated, ±0.7 kcal/mol per atom)

Mn2O3F
Space group Amm2 (No. 38), 60 atoms in the conventional cell
Cell: a = 14.715 Å, b = 6.201 Å, c = 6.450 Å
Mn ×4 at 0.1000 0.5000 0.4971
Mn ×4 at 0.7003 0.5000 0.5000
Mn ×2 at 0.5000 0.5000 0.4911
Mn ×4 at 0.1997 0.5000 0.9739
Mn ×2 at 0.0000 0.5000 0.0212
Mn ×4 at 0.6006 0.5000 0.0227
O ×4 at 0.6020 0.5000 0.3075
O ×2 at 0.0000 0.5000 0.3077
O ×8 at 0.6997 0.3082 0.9947
O ×8 at 0.9000 0.3080 0.9977
O ×4 at 0.5000 0.3051 0.0151
O ×4 at 0.8002 0.5000 0.6876
F ×4 at 0.7995 0.5000 0.2732
F ×2 at 0.0000 0.5000 0.7217
F ×4 at 0.5945 0.5000 0.7176
Volume 58.9 Å³ per formula unit, formation energy -285 kcal/mol